# Relaxed crystal structures (computed, ±0.03 eV per atom)

MgTiV3O8
Space group Cm (No. 8), 26 atoms in the conventional cell
Cell: a = 12.000 Å, b = 3.847 Å, c = 6.601 Å, β = 106.73 °
Mg ×2 at 0.9051 0.0000 0.9934
Ti ×2 at 0.7009 0.0000 0.2726
V ×2 at 0.9061 0.5000 0.3218
V ×2 at 0.6093 0.0000 0.6938
V ×2 at 0.7978 0.5000 0.6888
O ×2 at 0.6464 0.5000 0.7019
O ×2 at 0.7404 0.5000 0.3558
O ×2 at 0.8819 0.5000 0.9877
O ×2 at 0.9444 0.5000 0.6314
O ×2 at 0.5717 0.0000 0.3765
O ×2 at 0.6376 0.0000 0.0068
O ×2 at 0.7866 0.0000 0.6954
O ×2 at 0.8719 0.0000 0.2741
Volume 145.9 Å³ per formula unit, formation energy -35.05 eV per formula unit

---

MgTi3V5O16
Space group P1 (No. 1), 25 atoms in the conventional cell
Cell: a = 5.841 Å, b = 5.869 Å, c = 9.077 Å, α = 90.52 °, β = 90.67 °, γ = 119.77 °
Mg ×1 at 0.3344 0.6615 0.6150
Ti ×1 at 0.3320 0.1689 0.8043
Ti ×1 at 0.8528 0.6607 0.8027
Ti ×1 at 0.1974 0.8830 0.2846
V ×1 at 0.6618 0.3243 0.5137
V ×1 at 0.8313 0.1630 0.7979
V ×1 at 0.3724 0.6738 0.0188
V ×1 at 0.6743 0.8177 0.3031
V ×1 at 0.1283 0.3446 0.2731
O ×1 at 0.3339 0.1821 0.3962
O ×1 at 0.5190 0.4733 0.6679
O ×1 at 0.6700 0.3357 0.9056
O ×1 at 0.9991 0.9879 0.6979
O ×1 at 0.9880 0.9977 0.1856
O ×1 at 0.8254 0.6707 0.3975
O ×1 at 0.5176 0.0324 0.6673
O ×1 at 0.9627 0.4815 0.6651
O ×1 at 0.1794 0.8267 0.9031
O ×1 at 0.8230 0.1666 0.3966
O ×1 at 0.0373 0.5171 0.1588
O ×1 at 0.4763 0.9499 0.1651
O ×1 at 0.3223 0.6702 0.4010
O ×1 at 0.1823 0.3407 0.9050
O ×1 at 0.4707 0.5224 0.1667
O ×1 at 0.6518 0.8138 0.9058
Volume 270.1 Å³ per formula unit, formation energy -69.67 eV per formula unit

---

MgTiVO4
Space group Amm2 (No. 38), 14 atoms in the conventional cell
Cell: a = 2.925 Å, b = 6.335 Å, c = 8.412 Å
Mg ×2 at 0.0000 0.0000 0.7022
Ti ×2 at 0.5000 0.0000 0.4086
V ×2 at 0.0000 0.0000 0.0257
O ×4 at 0.0000 0.8126 0.5094
O ×2 at 0.5000 0.0000 0.8495
O ×2 at 0.5000 0.0000 0.1896
Volume 77.9 Å³ per formula unit, formation energy -18.71 eV per formula unit